# Crystal structures (computed, machine-learned potential, ±0.7 kcal/mol per atom)

### Li3Ni2Ti2O8
Space group P1 (No. 1), 30 atoms in the conventional cell
Cell: a = 5.780 Å, b = 5.786 Å, c = 8.432 Å, α = 89.94 °, β = 89.19 °, γ = 89.96 °
Li ×1 at 0.2520 0.7511 0.2493
Li ×1 at 0.7519 0.2511 0.7494
Li ×1 at 0.5069 0.4999 1.0000
Li ×1 at 0.9937 0.9993 0.4996
Li ×1 at 0.7505 0.7497 0.2504
Li ×1 at 0.2505 0.2496 0.7504
Ti ×1 at 0.9873 0.9976 0.9995
Ti ×1 at 0.5105 0.5027 0.5005
Ti ×1 at 0.4886 0.0027 0.4997
Ti ×1 at 0.0124 0.4976 0.0007
Ni ×1 at 0.7498 0.7500 0.7500
Ni ×1 at 0.2498 0.7499 0.7500
Ni ×1 at 0.7497 0.2499 0.2501
Ni ×1 at 0.2498 0.2500 0.2500
O ×1 at 0.4847 0.5165 0.7354
O ×1 at 0.9842 0.0175 0.2352
O ×1 at 0.0149 0.9834 0.7647
O ×1 at 0.5154 0.4825 0.2648
O ×1 at 0.5185 0.0202 0.2694
O ×1 at 0.0172 0.5216 0.7695
O ×1 at 0.9809 0.4794 0.2307
O ×1 at 0.4822 0.9781 0.7306
O ×1 at 0.7740 0.7483 0.9985
O ×1 at 0.2728 0.2478 0.4984
O ×1 at 0.7256 0.7515 0.5016
O ×1 at 0.2268 0.2520 0.0017
O ×1 at 0.7250 0.2467 0.5093
O ×1 at 0.2259 0.7478 0.0090
O ×1 at 0.7746 0.2533 0.9906
O ×1 at 0.2739 0.7522 0.4909
Volume 141.0 Å³ per formula unit, formation energy -806 kcal/mol

---

### Li3Ni4TiO8
Space group P-1 (No. 2), 16 atoms in the conventional cell
Cell: a = 5.796 Å, b = 5.815 Å, c = 5.818 Å, α = 90.34 °, β = 119.69 °, γ = 119.54 °
Li ×1 at 0.0000 0.5000 0.0000
Li ×1 at 0.5000 0.5000 0.0000
Li ×1 at 0.5000 0.5000 0.5000
Ti ×1 at 0.0000 0.0000 0.5000
Ni ×1 at 0.0000 0.0000 0.0000
Ni ×1 at 0.0000 0.5000 0.5000
Ni ×1 at 0.5000 0.0000 0.0000
Ni ×1 at 0.5000 0.0000 0.5000
O ×2 at 0.4784 0.2223 0.7227
O ×2 at 0.4998 0.2263 0.2676
O ×2 at 0.0177 0.2474 0.7474
O ×2 at 0.9974 0.2365 0.2610
Volume 139.8 Å³ per formula unit, formation energy -710 kcal/mol

---

### Li4Ni3Ti5O16
Space group Cm (No. 8), 56 atoms in the conventional cell
Cell: a = 10.127 Å, b = 5.746 Å, c = 9.435 Å, β = 91.44 °
Li ×2 at 0.3403 0.0000 0.1042
Li ×2 at 0.0109 0.0000 0.0092
Li ×2 at 0.0003 0.0000 0.5061
Li ×2 at 0.1600 0.5000 0.5990
Ti ×4 at 0.4032 0.7530 0.7799
Ti ×2 at 0.3338 0.0000 0.5002
Ti ×2 at 0.3273 0.5000 0.2720
Ti ×2 at 0.1605 0.5000 0.0042
Ni ×2 at 0.1683 0.0000 0.7905
Ni ×4 at 0.0875 0.2534 0.2893
O ×4 at 0.4089 0.7505 0.4073
O ×2 at 0.4775 0.0000 0.6615
O ×2 at 0.3433 0.0000 0.8985
O ×2 at 0.4932 0.5000 0.6938
O ×2 at 0.0059 0.0000 0.1975
O ×4 at 0.2607 0.7704 0.6558
O ×2 at 0.3326 0.5000 0.9023
O ×2 at 0.1605 0.0000 0.4050
O ×4 at 0.2509 0.2779 0.1555
O ×2 at 0.1657 0.5000 0.3891
O ×4 at 0.0794 0.2574 0.9093
O ×2 at 0.0262 0.5000 0.1673
Volume 274.4 Å³ per formula unit, formation energy -1641 kcal/mol

---

### Li2Ni3TiO8
Space group P2_12_12_1 (No. 19), 56 atoms in the conventional cell
Cell: a = 7.933 Å, b = 8.167 Å, c = 8.233 Å
Li ×4 at 0.4917 0.9909 0.5043
Li ×4 at 0.7568 0.2542 0.7468
Ti ×4 at 0.6390 0.8854 0.8773
Ni ×4 at 0.6229 0.1296 0.1228
Ni ×4 at 0.6271 0.3791 0.3766
Ni ×4 at 0.6260 0.6279 0.6279
O ×4 at 0.6085 0.1173 0.8698
O ×4 at 0.6075 0.8939 0.1131
O ×4 at 0.6104 0.6262 0.4013
O ×4 at 0.6324 0.1272 0.3764
O ×4 at 0.6216 0.3992 0.6111
O ×4 at 0.6387 0.3580 0.1419
O ×4 at 0.6385 0.6358 0.8580
O ×4 at 0.6382 0.8582 0.6376
Volume 133.3 Å³ per formula unit, formation energy -574 kcal/mol

---

### Li3Ni2Ti2O8
Space group C2 (No. 5), 30 atoms in the conventional cell
Cell: a = 10.038 Å, b = 5.838 Å, c = 5.864 Å, β = 125.60 °
Li ×2 at 0.5000 0.5013 0.5000
Li ×4 at 0.7596 0.2336 0.9964
Ti ×4 at 0.2432 0.7705 0.4741
Ni ×2 at 0.5000 0.9983 0.5000
Ni ×2 at 0.0000 0.4950 0.0000
O ×4 at 0.2490 0.0005 0.7259
O ×4 at 0.4893 0.2236 0.7191
O ×4 at 0.4875 0.7735 0.7169
O ×4 at 0.2420 0.0010 0.2625
Volume 139.7 Å³ per formula unit, formation energy -813 kcal/mol

---

### Li5Ni3Ti2O10
Space group P1 (No. 1), 20 atoms in the conventional cell
Cell: a = 5.013 Å, b = 5.045 Å, c = 7.651 Å, α = 71.48 °, β = 71.93 °, γ = 79.81 °
Li ×1 at 0.2227 0.5017 0.6021
Li ×1 at 0.4166 0.4791 0.2056
Li ×1 at 0.4979 0.9961 0.5061
Li ×1 at 0.5885 0.5122 0.7915
Li ×1 at 0.7734 0.5048 0.4079
Ti ×1 at 0.1068 0.9751 0.3100
Ti ×1 at 0.8990 0.0245 0.6946
Ni ×1 at 0.0034 0.4998 0.9964
Ni ×1 at 0.6979 0.0019 0.1005
Ni ×1 at 0.3048 0.0012 0.8957
O ×1 at 0.0267 0.7710 0.1491
O ×1 at 0.3513 0.2277 0.0664
O ×1 at 0.1303 0.2240 0.4534
O ×1 at 0.2295 0.7592 0.7559
O ×1 at 0.4312 0.7528 0.3420
O ×1 at 0.5677 0.2384 0.6553
O ×1 at 0.7694 0.2278 0.2311
O ×1 at 0.8656 0.7780 0.5435
O ×1 at 0.6652 0.7771 0.9488
O ×1 at 0.9524 0.2476 0.8441
Volume 173.8 Å³ per formula unit, formation energy -1050 kcal/mol

---

### Li3Ni2Ti2O8
Space group P-1 (No. 2), 15 atoms in the conventional cell
Cell: a = 5.778 Å, b = 5.782 Å, c = 5.841 Å, α = 60.37 °, β = 60.99 °, γ = 89.98 °
Li ×1 at 0.0000 0.0000 0.5000
Li ×1 at 0.5000 0.5000 0.0000
Li ×1 at 0.5000 0.0000 0.5000
Ti ×1 at 0.0000 0.0000 0.0000
Ti ×1 at 0.0000 0.5000 0.0000
Ni ×1 at 0.5000 0.5000 0.5000
Ni ×1 at 0.0000 0.5000 0.5000
O ×2 at 0.7799 0.7477 0.4709
O ×2 at 0.2127 0.7099 0.5383
O ×2 at 0.7650 0.2435 0.0185
O ×2 at 0.2274 0.2536 0.9966
Volume 140.8 Å³ per formula unit, formation energy -806 kcal/mol

---

### Li3Ni2TiO6
Space group P1 (No. 1), 12 atoms in the conventional cell
Cell: a = 2.928 Å, b = 5.852 Å, c = 6.432 Å, α = 103.21 °, β = 103.04 °, γ = 91.43 °
Li ×1 at 0.6553 0.8337 0.3388
Li ×1 at 0.9888 0.5099 0.9821
Li ×1 at 0.3412 0.1626 0.6831
Ti ×1 at 0.6831 0.3276 0.3284
Ni ×1 at 0.9976 0.9937 0.9952
Ni ×1 at 0.3292 0.6689 0.6682
O ×1 at 0.5183 0.2563 0.0224
O ×1 at 0.8603 0.4262 0.6533
O ×1 at 0.7913 0.8963 0.6651
O ×1 at 0.4788 0.7529 0.9778
O ×1 at 0.1857 0.5657 0.3466
O ×1 at 0.1704 0.1063 0.3389
Volume 104.2 Å³ per formula unit, formation energy -591 kcal/mol

# Crystal structures (±3 kJ/mol per atom)

### Li11Ni4Ti12O32
Space group R32 (No. 155), 177 atoms in the conventional cell
Cell: a = 11.728 Å, c = 14.456 Å
Li ×6 at 0.6667 0.3333 0.4589; neighbours 4 O at 1.94 Å
Li ×9 at 0.4176 0.3333 0.8333; neighbours 6 O at 2.07–2.21 Å
Li ×9 at 0.4136 0.0802 0.8333; neighbours 6 O at 2.13–2.21 Å
Li ×9 at 0.8332 0.1665 0.6667; neighbours 6 O at 2.08–2.13 Å
Ti ×9 at 0.5736 0.9070 0.6667; neighbours 6 O at 1.88–2.02 Å
Ti ×18 at 0.5767 0.1629 0.6613; neighbours 6 O at 1.90–2.08 Å, 1 Ti at 2.86 Å
Ti ×9 at 0.6667 0.8328 0.8333; neighbours 6 O at 1.98–2.04 Å, 2 Ti at 2.86 Å
Ni ×9 at 0.2465 0.0000 0.0000; neighbours 6 O at 2.04–2.10 Å
Ni ×3 at 0.6667 0.3333 0.8333; neighbours 6 O at 2.09 Å
O ×18 at 0.5122 0.0096 0.7399; neighbours 2 Ti at 1.93–1.99 Å, 2 Li at 2.07–2.19 Å, 1 Ni at 2.10 Å
O ×18 at 0.6536 0.0736 0.5905; neighbours 3 Ti at 1.97–2.04 Å, 2 Li at 2.13–2.18 Å
O ×18 at 0.6575 0.5781 0.5871; neighbours 2 Ti at 1.90–2.03 Å, 1 Ni at 2.04 Å, 2 Li at 2.12 Å
O ×18 at 0.1807 0.0971 0.0817; neighbours 2 Ti at 1.88–1.98 Å, 1 Li at 1.94 Å, 1 Ni at 2.04 Å
O ×6 at 0.6667 0.3333 0.5941; neighbours 1 Li at 1.96 Å, 3 Ti at 1.99 Å
O ×18 at 0.5094 0.2523 0.7405; neighbours 2 Ti at 1.96–2.08 Å, 3 Li at 2.08–2.21 Å, 1 Ni at 2.09 Å
Volume 574.0 Å³ per formula unit, formation energy -15609 kJ/mol

### Li3Ni3TiO8
Space group P1 (No. 1), 30 atoms in the conventional cell
Cell: a = 5.752 Å, b = 5.784 Å, c = 9.880 Å, α = 88.63 °, β = 73.48 °, γ = 60.84 °
Li ×1 at 0.5079 0.7375 0.2478; neighbours 6 O at 2.09–2.24 Å
Li ×1 at 0.4892 0.2670 0.7535; neighbours 6 O at 2.06–2.31 Å
Li ×1 at 0.5101 0.9967 0.4975; neighbours 6 O at 2.02–2.18 Å
Li ×1 at 0.4897 0.5000 0.0047; neighbours 6 O at 2.01–2.24 Å
Li ×1 at 0.4938 0.7569 0.7558; neighbours 6 O at 2.00–2.17 Å
Li ×1 at 0.5000 0.2457 0.2420; neighbours 6 O at 2.00–2.27 Å
Ti ×1 at 0.9875 0.0160 0.0045; neighbours 6 O at 1.88–2.04 Å
Ti ×1 at 0.0117 0.4835 0.4955; neighbours 6 O at 1.93–2.06 Å
Ni ×1 at 0.9956 0.2568 0.7494; neighbours 6 O at 1.86–1.89 Å
Ni ×1 at 0.0060 0.7439 0.2509; neighbours 6 O at 1.85–1.89 Å
Ni ×1 at 0.0026 0.2456 0.2491; neighbours 6 O at 1.99–2.10 Å
Ni ×1 at 0.0039 0.9939 0.5014; neighbours 6 O at 1.88–2.13 Å
Ni ×1 at 0.9980 0.5043 0.0002; neighbours 6 O at 1.99–2.09 Å
Ni ×1 at 0.9979 0.7554 0.7491; neighbours 6 O at 1.87–2.12 Å
O ×1 at 0.2286 0.1285 0.3902; neighbours 2 Ni at 1.90–2.05 Å, 1 Ti at 1.93 Å, 3 Li at 2.02–2.24 Å
O ×1 at 0.2137 0.6617 0.8728; neighbours 2 Ni at 1.87–2.03 Å, 3 Li at 2.00–2.18 Å, 1 Ti at 2.04 Å
O ×1 at 0.7619 0.3532 0.1175; neighbours 1 Ti at 1.88 Å, 3 Li at 2.00–2.15 Å, 2 Ni at 2.03 Å
O ×1 at 0.7924 0.8538 0.6174; neighbours 2 Ni at 1.89 Å, 1 Ti at 2.06 Å, 3 Li at 2.11–2.31 Å
O ×1 at 0.1970 0.9167 0.6390; neighbours 3 Ni at 1.89–1.91 Å, 2 Li at 2.15–2.18 Å
O ×1 at 0.2145 0.4136 0.1381; neighbours 3 Ni at 1.85–1.99 Å, 2 Li at 2.01 Å
O ×1 at 0.7932 0.5971 0.8530; neighbours 3 Ni at 1.86–2.03 Å, 2 Li at 2.02–2.24 Å
O ×1 at 0.8012 0.0732 0.3710; neighbours 3 Ni at 1.88–2.01 Å, 2 Li at 2.02–2.27 Å
O ×1 at 0.2247 0.8690 0.1281; neighbours 2 Ni at 1.89–2.09 Å, 1 Ti at 1.96 Å, 2 Li at 2.06–2.12 Å
O ×1 at 0.2285 0.3688 0.6294; neighbours 2 Ni at 1.88–2.12 Å, 1 Ti at 1.96 Å, 2 Li at 2.06–2.12 Å
O ×1 at 0.2340 0.6177 0.3707; neighbours 2 Ni at 1.89–2.12 Å, 1 Ti at 1.94 Å, 2 Li at 2.09 Å
O ×1 at 0.2195 0.1372 0.8699; neighbours 2 Ni at 1.88–2.09 Å, 1 Ti at 1.97 Å, 2 Li at 2.08 Å
O ×1 at 0.7763 0.8685 0.1324; neighbours 2 Ni at 1.88–2.08 Å, 1 Ti at 1.97 Å, 2 Li at 2.05–2.09 Å
O ×1 at 0.7720 0.3759 0.6283; neighbours 2 Ni at 1.88–2.13 Å, 1 Ti at 1.94 Å, 2 Li at 2.09–2.13 Å
O ×1 at 0.7812 0.6228 0.3717; neighbours 2 Ni at 1.88–2.10 Å, 1 Ti at 1.93 Å, 2 Li at 2.10 Å
O ×1 at 0.7675 0.1393 0.8692; neighbours 2 Ni at 1.88–2.11 Å, 1 Ti at 1.98 Å, 2 Li at 2.06–2.09 Å
Volume 136.3 Å³ per formula unit, formation energy -2738 kJ/mol

### Li2NiTiO4
Space group Imma (No. 74), 32 atoms in the conventional cell
Cell: a = 5.860 Å, b = 5.893 Å, c = 8.180 Å
Li ×4 at 0.5000 0.0000 0.0000; neighbours 6 O at 2.03–2.11 Å
Li ×4 at 0.2500 0.2500 0.7500; neighbours 6 O at 2.16 Å
Ti ×4 at 0.7500 0.2500 0.2500; neighbours 6 O at 1.93–1.99 Å
Ni ×4 at 0.5000 0.0000 0.5000; neighbours 6 O at 2.05 Å
O ×8 at 0.2435 0.7500 0.9856; neighbours 1 Ti at 1.93 Å, 2 Ni at 2.05 Å, 3 Li at 2.11–2.16 Å
O ×8 at 0.0000 0.9778 0.7479; neighbours 2 Ti at 1.99 Å, 3 Li at 2.03–2.17 Å, 1 Ni at 2.07 Å
Volume 70.6 Å³ per formula unit, formation energy -1892 kJ/mol

### Li4Ni3Ti3O12
Space group C2 (No. 5), 44 atoms in the conventional cell
Cell: a = 14.157 Å, b = 5.572 Å, c = 5.181 Å, β = 95.98 °
Li ×2 at 0.5000 0.6750 0.0000; neighbours 6 O at 2.00–2.32 Å
Li ×4 at 0.6738 0.1638 0.3152; neighbours 5 O at 1.96–2.16 Å
Li ×2 at 0.5000 0.4151 0.5000; neighbours 6 O at 1.93–2.39 Å
Ti ×4 at 0.6723 0.4084 0.8430; neighbours 6 O at 1.87–2.10 Å
Ti ×2 at 0.5000 0.9002 0.5000; neighbours 6 O at 1.87–2.08 Å
Ni ×2 at 0.5000 0.1708 0.0000; neighbours 6 O at 1.89–1.92 Å
Ni ×4 at 0.6665 0.6696 0.3332; neighbours 6 O at 1.99–2.08 Å
O ×4 at 0.5704 0.1762 0.7090; neighbours 1 Ni at 1.89 Å, 1 Li at 1.93 Å, 2 Ti at 2.01–2.08 Å
O ×4 at 0.4276 0.9337 0.7977; neighbours 2 Ni at 1.92–2.05 Å, 1 Ti at 1.95 Å, 2 Li at 1.97–2.00 Å
O ×4 at 0.4121 0.4114 0.8689; neighbours 2 Ni at 1.91–2.04 Å, 3 Li at 2.00–2.39 Å, 1 Ti at 2.01 Å
O ×4 at 0.7549 0.1629 0.9846; neighbours 2 Ti at 1.90–1.92 Å, 1 Ni at 2.08 Å, 1 Li at 2.16 Å
O ×4 at 0.4149 0.6659 0.3579; neighbours 2 Ti at 1.87–2.10 Å, 2 Li at 1.94–2.32 Å, 1 Ni at 2.07 Å
O ×4 at 0.7650 0.9107 0.4568; neighbours 1 Ti at 1.87 Å, 2 Li at 1.96–2.00 Å, 2 Ni at 1.99 Å
Volume 203.3 Å³ per formula unit, formation energy -4895 kJ/mol